## Crystal structures (calculated, ±0.05 eV/atom)

Li3Fe8B8O24
Space group P1 (No. 1), 43 atoms in the conventional cell
Cell: a = 5.113 Å, b = 9.014 Å, c = 9.824 Å, α = 89.31 °, β = 89.62 °, γ = 89.14 °
Li ×1 at 0.1556 0.1668 0.6244; neighbours 5 O at 1.90–2.31 Å
Li ×1 at 0.3379 0.3138 0.9087; neighbours 4 O at 1.93–2.05 Å
Li ×1 at 0.6748 0.6724 0.1310; neighbours 5 O at 1.94–2.19 Å
Fe ×1 at 0.1716 0.8266 0.6333; neighbours 5 O at 1.84–2.08 Å
Fe ×1 at 0.1960 0.4809 0.1381; neighbours 5 O at 1.90–2.25 Å
Fe ×1 at 0.3156 0.9885 0.8802; neighbours 5 O at 1.96–2.16 Å
Fe ×1 at 0.3301 0.6581 0.3761; neighbours 5 O at 1.86–2.07 Å
Fe ×1 at 0.6408 0.3552 0.6257; neighbours 5 O at 1.92–2.17 Å
Fe ×1 at 0.6664 0.0120 0.1268; neighbours 5 O at 1.89–2.06 Å
Fe ×1 at 0.8294 0.1693 0.3809; neighbours 5 O at 1.86–2.07 Å
Fe ×1 at 0.8362 0.5067 0.8752; neighbours 5 O at 1.85–2.13 Å
B ×1 at 0.1442 0.5004 0.6282; neighbours 3 O at 1.35–1.39 Å
B ×1 at 0.1608 0.8316 0.1309; neighbours 3 O at 1.36–1.39 Å
B ×1 at 0.3356 0.9991 0.3868; neighbours 3 O at 1.35–1.39 Å
B ×1 at 0.3431 0.6574 0.8837; neighbours 3 O at 1.36–1.39 Å
B ×1 at 0.6668 0.0051 0.6309; neighbours 3 O at 1.34–1.40 Å
B ×1 at 0.6849 0.3265 0.1242; neighbours 3 O at 1.35–1.40 Å
B ×1 at 0.8336 0.4969 0.3680; neighbours 3 O at 1.35–1.38 Å
B ×1 at 0.8286 0.1775 0.8766; neighbours 3 O at 1.35–1.40 Å
O ×1 at 0.0990 0.4975 0.3430; neighbours 1 B at 1.38 Å, 2 Fe at 1.91–2.08 Å
O ×1 at 0.0903 0.1653 0.8577; neighbours 1 B at 1.35 Å, 2 Li at 1.93–2.31 Å, 1 Fe at 1.96 Å
O ×1 at 0.2159 0.7797 0.8304; neighbours 1 B at 1.37 Å, 2 Fe at 1.99–2.02 Å
O ×1 at 0.2535 0.8595 0.4275; neighbours 1 B at 1.39 Å, 2 Fe at 1.92–2.08 Å
O ×1 at 0.1800 0.1195 0.4075; neighbours 1 B at 1.35 Å, 1 Fe at 1.86 Å, 1 Li at 2.18 Å
O ×1 at 0.2031 0.5293 0.9132; neighbours 1 B at 1.39 Å, 2 Fe at 1.93–2.25 Å, 1 Li at 2.05 Å
O ×1 at 0.2659 0.3668 0.6334; neighbours 1 B at 1.35 Å, 1 Li at 1.90 Å, 1 Fe at 1.92 Å
O ×1 at 0.3161 0.9470 0.0879; neighbours 1 B at 1.38 Å, 2 Fe at 1.93–2.07 Å
O ×1 at 0.2719 0.6257 0.5785; neighbours 1 B at 1.39 Å, 2 Fe at 1.96–2.03 Å
O ×1 at 0.2856 0.7001 0.1703; neighbours 1 B at 1.39 Å, 1 Li at 2.04 Å, 2 Fe at 2.06 Å
O ×1 at 0.4247 0.3165 0.1051; neighbours 1 B at 1.35 Å, 1 Fe at 1.90 Å, 1 Li at 1.98 Å
O ×1 at 0.4012 0.9976 0.6644; neighbours 1 B at 1.40 Å, 2 Fe at 1.98–2.16 Å, 1 Li at 2.00 Å
O ×1 at 0.5849 0.0143 0.3321; neighbours 1 B at 1.39 Å, 2 Fe at 1.95–2.06 Å
O ×1 at 0.6023 0.6603 0.9120; neighbours 1 B at 1.36 Å, 1 Fe at 1.85 Å, 1 Li at 2.19 Å
O ×1 at 0.6966 0.3100 0.8415; neighbours 1 B at 1.40 Å, 1 Li at 1.95 Å, 2 Fe at 1.95–2.17 Å
O ×1 at 0.7259 0.3690 0.4199; neighbours 1 B at 1.38 Å, 2 Fe at 1.91–2.07 Å
O ×1 at 0.6820 0.6176 0.3391; neighbours 1 B at 1.35 Å, 1 Fe at 1.86 Å, 1 Li at 2.10 Å
O ×1 at 0.6780 0.0659 0.9310; neighbours 1 B at 1.38 Å, 2 Fe at 1.98–2.06 Å
O ×1 at 0.8194 0.4533 0.0872; neighbours 1 B at 1.39 Å, 2 Fe at 2.01–2.13 Å, 1 Li at 2.15 Å
O ×1 at 0.8253 0.8854 0.6393; neighbours 1 B at 1.34 Å, 1 Fe at 1.84 Å
O ×1 at 0.7613 0.1416 0.5870; neighbours 1 B at 1.39 Å, 2 Fe at 2.05 Å, 1 Li at 2.07 Å
O ×1 at 0.8245 0.2040 0.1761; neighbours 1 B at 1.40 Å, 2 Fe at 1.99–2.03 Å
O ×1 at 0.8959 0.8452 0.1325; neighbours 1 B at 1.36 Å, 1 Fe at 1.89 Å, 1 Li at 1.94 Å
O ×1 at 0.8903 0.5185 0.6752; neighbours 1 B at 1.38 Å, 2 Fe at 1.98–2.03 Å
Volume 452.7 Å³ per formula unit, formation energy -2.166 eV/atom

ZrW2O8
Space group P2_13 (No. 198), 44 atoms in the conventional cell
Cell: a = 9.178 Å
Zr ×4 at 0.0014 0.0014 0.0014; neighbours 6 O at 2.05–2.10 Å
W ×4 at 0.6586 0.8414 0.1586; neighbours 5 O at 1.71–2.38 Å
W ×4 at 0.6000 0.6000 0.6000; neighbours 4 O at 1.73–1.79 Å
O ×4 at 0.7663 0.7337 0.2663; neighbours 1 W at 1.71 Å
O ×4 at 0.5090 0.9910 0.0090; neighbours 2 W at 1.73–2.38 Å
O ×12 at 0.7133 0.4324 0.0557; neighbours 1 W at 1.79 Å, 1 Zr at 2.10 Å
O ×12 at 0.2063 0.4392 0.4470; neighbours 1 W at 1.81 Å, 1 Zr at 2.05 Å
Volume 193.3 Å³ per formula unit, formation energy -2.564 eV/atom
Same arrangement of atoms: CeW2O8, HfW2O8

BaFe2Nb2P6O24
Space group R3 (No. 146), 105 atoms in the conventional cell
Cell: a = 8.321 Å, c = 23.385 Å
Ba ×3 at 0.6667 0.3333 0.8364; neighbours 12 O at 2.65–3.35 Å
Nb ×3 at 0.6667 0.3333 0.6845; neighbours 6 O at 1.93–1.99 Å
Nb ×3 at 0.0000 0.0000 0.8508; neighbours 6 O at 1.94–2.00 Å
Fe ×3 at 0.6667 0.3333 0.9845; neighbours 6 O at 1.91–2.05 Å
Fe ×3 at 0.3333 0.6667 0.8166; neighbours 6 O at 1.94–2.04 Å
P ×9 at 0.7133 0.9931 0.7499; neighbours 4 O at 1.49–1.57 Å
P ×9 at 0.0434 0.3835 0.9149; neighbours 4 O at 1.51–1.55 Å
O ×9 at 0.7951 0.9734 0.6954; neighbours 1 P at 1.49 Å, 1 Fe at 1.91 Å
O ×9 at 0.1062 0.5252 0.8676; neighbours 1 P at 1.51 Å, 1 Fe at 2.04 Å, 1 Ba at 3.26 Å
O ×9 at 0.5348 0.6932 0.9704; neighbours 1 P at 1.55 Å, 1 Nb at 1.93 Å
O ×9 at 0.2188 0.1409 0.7995; neighbours 1 P at 1.57 Å, 1 Nb at 2.00 Å, 1 Ba at 3.35 Å
O ×9 at 0.6910 0.5319 0.9278; neighbours 1 P at 1.51 Å, 1 Fe at 2.05 Å, 1 Ba at 2.65 Å
O ×9 at 0.2649 0.4491 0.7696; neighbours 1 P at 1.49 Å, 1 Fe at 1.94 Å
O ×9 at 0.6591 0.1461 0.7392; neighbours 1 P at 1.57 Å, 1 Nb at 1.99 Å, 1 Ba at 2.74 Å
O ×9 at 0.0709 0.2189 0.8969; neighbours 1 P at 1.55 Å, 1 Nb at 1.94 Å
Volume 467.4 Å³ per formula unit, formation energy -2.582 eV/atom

BeHf
Space group Cmcm (No. 63), 8 atoms in the conventional cell
Cell: a = 3.351 Å, b = 9.954 Å, c = 3.709 Å
Hf ×4 at 0.5000 0.6500 0.2500; neighbours 7 Be at 2.65–2.86 Å, 10 Hf at 3.19–3.71 Å
Be ×4 at 0.5000 0.9377 0.2500; neighbours 2 Be at 2.23 Å, 7 Hf at 2.65–2.86 Å
Volume 30.9 Å³ per formula unit, formation energy -0.120 eV/atom

ZnCu15H24Cl8O24
Space group P1 (No. 1), 72 atoms in the conventional cell
Cell: a = 6.810 Å, b = 6.823 Å, c = 18.902 Å, α = 80.21 °, β = 79.92 °, γ = 60.19 °
Zn: neighbours 6 O at 2.10–2.12 Å
Cu: neighbours 4 to 6 O at 1.92–2.31 Å, 0 to 2 Cl at 2.71–2.89 Å
H: neighbours 1 O at 0.97 Å
Cl: neighbours 3 Cu at 2.71–2.89 Å
O: neighbours 1 H at 0.97 Å, 2 to 3 Cu at 1.92–2.31 Å, 0 to 1 Zn at 2.10–2.12 Å
Volume 746.8 Å³ per formula unit, formation energy -1.027 eV/atom

Na14Ca4Si7Ge4S5O48
Space group P1 (No. 1), 246 atoms in the conventional cell
Cell: a = 9.014 Å, b = 15.219 Å, c = 21.896 Å, α = 87.48 °, β = 89.88 °, γ = 89.85 °
Na: neighbours 5 to 9 O at 2.15–3.04 Å
Ca: neighbours 6 to 8 O at 2.15–3.15 Å
Si: neighbours 4 O at 1.57–1.74 Å
Ge: neighbours 4 to 6 O at 1.68–2.12 Å
S: neighbours 4 O at 1.44–1.53 Å
O: neighbours 0 to 1 Si at 1.57–1.74 Å, 0 to 4 Na at 2.15–3.04 Å, 0 to 2 Ca at 2.15–3.15 Å, 0 to 1 S at 1.44–1.53 Å, 0 to 1 Ge at 1.68–2.12 Å
Volume 1000.3 Å³ per formula unit, formation energy -2.420 eV/atom

HfAu2Cd
Space group Cm (No. 8), 8 atoms in the conventional cell
Cell: a = 9.591 Å, b = 3.318 Å, c = 4.826 Å, β = 103.53 °
Hf ×2 at 0.6340 0.0000 0.2891; neighbours 7 Au at 2.82–2.97 Å, 4 Cd at 3.03–3.50 Å, 2 Hf at 3.32 Å
Cd ×2 at 0.8694 0.0000 0.9647; neighbours 7 Au at 2.78–2.95 Å, 4 Hf at 3.03–3.50 Å, 2 Cd at 3.32 Å
Au ×2 at 0.6210 0.5000 0.7735; neighbours 3 Cd at 2.78–2.87 Å, 4 Hf at 2.89–2.97 Å, 5 Au at 2.97–3.32 Å
Au ×2 at 0.8757 0.5000 0.4726; neighbours 3 Hf at 2.82 Å, 4 Cd at 2.91–2.95 Å, 5 Au at 2.97–3.32 Å
Volume 74.6 Å³ per formula unit, formation energy -0.274 eV/atom

In2SiGe2S5O24
Space group P1 (No. 1), 102 atoms in the conventional cell
Cell: a = 8.148 Å, b = 8.227 Å, c = 22.020 Å, α = 90.08 °, β = 90.47 °, γ = 119.48 °
In: neighbours 6 O at 1.96–2.25 Å
Si: neighbours 4 O at 1.58–1.64 Å
Ge: neighbours 6 O at 1.71–2.22 Å
S: neighbours 4 O at 1.44–1.50 Å
O: neighbours 0 to 1 S at 1.44–1.50 Å, 0 to 1 In at 1.96–2.25 Å, 0 to 1 Ge at 1.71–2.22 Å, 0 to 1 Si at 1.58–1.64 Å
Volume 428.3 Å³ per formula unit, formation energy -1.734 eV/atom